Relaxed crystal structures (calculated, ±0.05 eV/atom)

### NaCeHfZrO6
Space group F-43m (No. 216), 40 atoms in the conventional cell
Cell: a = 8.169 Å
Na ×4 at 0.7500 0.7500 0.2500; neighbours 12 O at 2.89 Å
Ce ×4 at 0.2500 0.7500 0.2500; neighbours 12 O at 2.89 Å
Hf ×4 at 0.0000 0.5000 0.5000; neighbours 6 O at 2.04 Å
Zr ×4 at 0.5000 0.0000 0.0000; neighbours 6 O at 2.05 Å
O ×24 at 0.2495 0.5000 0.5000; neighbours 1 Hf at 2.04 Å, 1 Zr at 2.05 Å, 2 Na at 2.89 Å, 2 Ce at 2.89 Å
Volume 136.3 Å³ per formula unit, formation energy -3.389 eV/atom
Same arrangement of atoms: CaDyMnSnO6, SrCaNdSbO6, SrCaNiTbO6, NaBaBiNbO6

### Bi4UAs2O16
Space group P-1 (No. 2), 23 atoms in the conventional cell
Cell: a = 5.412 Å, b = 6.709 Å, c = 10.804 Å, α = 75.11 °, β = 79.93 °, γ = 70.14 °
U ×1 at 0.0000 0.0000 0.0000; neighbours 6 O at 1.80–2.28 Å
Bi ×2 at 0.4087 0.7834 0.5385; neighbours 7 O at 1.99–2.58 Å
Bi ×2 at 0.9927 0.5794 0.3268; neighbours 7 O at 2.15–2.81 Å
As ×2 at 0.3804 0.0663 0.2255; neighbours 4 O at 1.66–1.72 Å
O ×2 at 0.1997 0.7369 0.0778; neighbours 1 U at 1.80 Å, 1 Bi at 2.81 Å
O ×2 at 0.7336 0.8980 0.4437; neighbours 3 Bi at 2.06–2.62 Å
O ×2 at 0.2645 0.4921 0.4804; neighbours 4 Bi at 2.11–2.58 Å
O ×2 at 0.2984 0.8672 0.3439; neighbours 1 As at 1.72 Å, 1 Bi at 2.17 Å
O ×2 at 0.3738 0.2801 0.2851; neighbours 1 As at 1.70 Å, 2 Bi at 2.29–2.41 Å
O ×2 at 0.1767 0.1523 0.1113; neighbours 1 As at 1.66 Å, 1 U at 2.26 Å
O ×2 at 0.6918 0.9489 0.1678; neighbours 1 As at 1.68 Å, 1 U at 2.28 Å, 1 Bi at 2.79 Å
O ×2 at 0.1454 0.6870 0.6716; neighbours 2 Bi at 1.99–2.15 Å
Volume 354.9 Å³ per formula unit, formation energy -1.476 eV/atom

### ErRe2Al10
Space group Cmcm (No. 63), 156 atoms in the conventional cell
Cell: a = 9.256 Å, b = 10.259 Å, c = 26.801 Å
Er ×8 at 0.0000 0.6255 0.0843; neighbours 16 Al at 3.05–3.51 Å, 4 Re at 3.39–3.48 Å
Er ×4 at 0.0000 0.8827 0.2500; neighbours 16 Al at 3.04–3.87 Å, 4 Re at 3.49 Å
Al ×8 at 0.0000 0.9045 0.1332; neighbours 8 Al at 2.61–2.99 Å, 2 Re at 2.63 Å, 2 Er at 3.14 Å
Al ×8 at 0.7899 0.1110 0.2500; neighbours 2 Re at 2.61 Å, 8 Al at 2.64–3.01 Å, 2 Er at 3.04–3.87 Å
Al ×8 at 0.0000 0.6258 0.6450; neighbours 7 Al at 2.66–2.99 Å, 2 Re at 2.72 Å, 1 Er at 3.05 Å
Al ×8 at 0.0000 0.1299 0.1781; neighbours 8 Al at 2.61–2.96 Å, 2 Re at 2.67 Å, 1 Er at 3.18 Å
Al ×16 at 0.8492 0.1223 0.0809; neighbours 2 Re at 2.68–2.69 Å, 8 Al at 2.72–3.02 Å, 1 Er at 3.23 Å
Al ×8 at 0.3496 0.8868 0.2500; neighbours 7 Al at 2.64–2.88 Å, 2 Re at 2.78 Å, 1 Er at 3.24 Å
Al ×8 at 0.0000 0.8789 0.0219; neighbours 5 Al at 2.65–2.99 Å, 2 Re at 2.73 Å, 1 Er at 3.09 Å
Al ×16 at 0.2181 0.7525 0.1713; neighbours 2 Re at 2.59 Å, 8 Al at 2.65–3.02 Å, 2 Er at 3.21–3.35 Å
Al ×8 at 0.0000 0.5914 0.1996; neighbours 8 Al at 2.66–3.01 Å, 2 Re at 2.69 Å, 2 Er at 3.11–3.28 Å
Al ×16 at 0.2464 0.8713 0.0829; neighbours 2 Re at 2.53 Å, 8 Al at 2.63–2.88 Å, 2 Er at 3.40–3.51 Å
Al ×8 at 0.7028 0.0000 0.0000; neighbours 2 Re at 2.60 Å, 6 Al at 2.63–2.85 Å, 2 Er at 3.21 Å
Al ×8 at 0.0000 0.6670 0.5348; neighbours 2 Re at 2.64 Å, 8 Al at 2.65–2.99 Å, 2 Er at 3.22–3.28 Å
Re ×16 at 0.7523 0.0027 0.1630; neighbours 10 Al at 2.53–2.78 Å, 2 Er at 3.39–3.49 Å
Re ×8 at 0.7500 0.2500 0.0000; neighbours 10 Al at 2.55–2.73 Å, 2 Er at 3.48 Å
Volume 212.1 Å³ per formula unit, formation energy -0.354 eV/atom

### ZnV4S8
Space group R-3m (No. 166), 39 atoms in the conventional cell
Cell: a = 6.465 Å, c = 18.587 Å
V ×9 at 0.6667 0.8333 0.3333; neighbours 6 S at 2.36 Å
V ×3 at 0.6667 0.3333 0.3333; neighbours 6 S at 2.37 Å
Zn ×3 at 0.0000 0.0000 0.5000; neighbours 6 S at 2.48 Å
S ×18 at 0.3326 0.1663 0.4118; neighbours 3 V at 2.37 Å, 1 Zn at 2.48 Å
S ×6 at 0.3333 0.6667 0.4113; neighbours 3 V at 2.36 Å
Volume 224.3 Å³ per formula unit, formation energy -0.933 eV/atom
Same arrangement of atoms: ZnFe4S8, MgFe4S8, CaTi4S8

### KFeC6N3O3
Space group R-3 (No. 148), 84 atoms in the conventional cell
Cell: a = 6.837 Å, c = 36.675 Å
K ×6 at 0.0000 0.0000 0.3326; neighbours 6 N at 2.78 Å
Fe ×6 at 0.0000 0.0000 0.0976; neighbours 6 C at 1.83–1.92 Å
C ×18 at 0.6626 0.5549 0.2675; neighbours 1 N at 1.16 Å, 1 Fe at 1.92 Å
C ×18 at 0.6766 0.1077 0.2107; neighbours 1 O at 1.13 Å, 1 Fe at 1.83 Å
N ×18 at 0.6624 0.6908 0.2866; neighbours 1 C at 1.16 Å, 2 K at 2.78 Å
O ×18 at 0.6859 0.9648 0.1966; neighbours 1 C at 1.13 Å
Volume 247.5 Å³ per formula unit, formation energy -0.386 eV/atom

### Pr3PtBr3
Space group I4_132 (No. 214), 56 atoms in the conventional cell
Cell: a = 11.891 Å
Pr ×24 at 0.6250 0.6137 0.8637; neighbours 4 Br at 3.09–3.12 Å
Pt ×8 at 0.1250 0.1250 0.1250
Br ×24 at 0.1250 0.6159 0.6341; neighbours 4 Pr at 3.09–3.12 Å
Volume 210.2 Å³ per formula unit, formation energy -1.617 eV/atom
Same arrangement of atoms: Pr3RhBr3, Pr3OsBr3, La3AuI3, La3IrI3

### TmCo4Ge2
Space group P4_2/mnm (No. 136), 14 atoms in the conventional cell
Cell: a = 7.182 Å, c = 3.703 Å
Tm ×2 at 0.0000 0.0000 0.0000; neighbours 6 Ge at 2.83–2.91 Å, 12 Co at 3.18 Å, 2 Tm at 3.70 Å
Co ×8 at 0.5824 0.1483 0.0000; neighbours 3 Ge at 2.37 Å, 6 Co at 2.44–2.74 Å, 3 Tm at 3.18 Å
Ge ×4 at 0.2787 0.2787 0.0000; neighbours 6 Co at 2.37 Å, 3 Tm at 2.83–2.91 Å
Volume 95.5 Å³ per formula unit, formation energy -0.421 eV/atom
Same arrangement of atoms: TmFe4Si2, DyFe4Si2, ErCo4Ge2, BaPt2Cd4

### Ba2NBr
Space group R-3m (No. 166), 12 atoms in the conventional cell
Cell: a = 4.119 Å, c = 23.390 Å
Ba ×6 at 0.0000 0.0000 0.2290; neighbours 3 N at 2.79 Å, 3 Br at 3.41 Å
Br ×3 at 0.0000 0.0000 0.0000; neighbours 6 Ba at 3.41 Å
N ×3 at 0.3333 0.6667 0.1667; neighbours 6 Ba at 2.79 Å
Volume 114.6 Å³ per formula unit, formation energy -1.432 eV/atom
Same arrangement of atoms: CsLaS2, RbScO2, RbErSe2, CsYbS2